Crystal structures (computed, machine-learned potential, ±3 kJ/mol per atom)

Mg2B2O5
Space group P2_1/c (No. 14), 36 atoms in the conventional cell
Cell: a = 9.167 Å, b = 3.096 Å, c = 12.345 Å, β = 104.89 °
Mg ×4 at 0.1480 0.7318 0.6449; neighbours 6 O at 1.99–2.20 Å
Mg ×4 at 0.3976 0.2552 0.5627; neighbours 6 O at 2.01–2.13 Å
B ×4 at 0.1428 0.6889 0.9090; neighbours 3 O at 1.34–1.41 Å
B ×4 at 0.6682 0.6632 0.1902; neighbours 3 O at 1.35–1.42 Å
O ×4 at 0.3219 0.2314 0.7019; neighbours 1 B at 1.35 Å, 3 Mg at 2.01–2.20 Å
O ×4 at 0.2022 0.9278 0.3183; neighbours 2 B at 1.41 Å, 1 Mg at 2.13 Å
O ×4 at 0.0070 0.2326 0.6124; neighbours 1 B at 1.34 Å, 2 Mg at 1.99 Å
O ×4 at 0.5548 0.7532 0.5977; neighbours 1 B at 1.36 Å, 3 Mg at 2.08–2.13 Å
O ×4 at 0.2416 0.7540 0.5114; neighbours 1 B at 1.36 Å, 3 Mg at 2.05–2.10 Å
Volume 84.7 Å³ per formula unit, formation energy -2595 kJ/mol

MgBO3
Space group P1 (No. 1), 5 atoms in the conventional cell
Cell: a = 3.162 Å, b = 3.997 Å, c = 4.887 Å, α = 65.87 °, β = 74.64 °, γ = 79.78 °
Mg ×1 at 0.9997 0.1494 0.1720; neighbours 6 O at 2.01–2.19 Å
B ×1 at 0.6221 0.5622 0.6058; neighbours 3 O at 1.32–1.39 Å
O ×1 at 0.5778 0.3112 0.8891; neighbours 1 B at 1.32 Å, 2 Mg at 2.01 Å
O ×1 at 0.4075 0.9095 0.5001; neighbours 1 B at 1.39 Å, 2 Mg at 2.13–2.19 Å
O ×1 at 0.8928 0.5677 0.3329; neighbours 1 B at 1.37 Å, 2 Mg at 2.06–2.19 Å
Volume 54.2 Å³ per formula unit, formation energy -1129 kJ/mol

Mg2BO4
Space group Pnma (No. 62), 28 atoms in the conventional cell
Cell: a = 9.638 Å, b = 3.061 Å, c = 9.262 Å
Mg ×4 at 0.5992 0.7500 0.6943; neighbours 6 O at 2.00–2.23 Å
Mg ×4 at 0.6515 0.7500 0.0693; neighbours 6 O at 2.02–2.14 Å
B ×4 at 0.6686 0.7500 0.3687; neighbours 3 O at 1.36–1.39 Å
O ×4 at 0.7619 0.7500 0.2548; neighbours 1 B at 1.39 Å, 3 Mg at 2.02–2.11 Å
O ×4 at 0.5307 0.7500 0.3387; neighbours 1 B at 1.36 Å, 2 Mg at 2.00 Å
O ×4 at 0.7188 0.7500 0.5080; neighbours 1 B at 1.38 Å, 3 Mg at 2.06–2.08 Å
O ×4 at 0.0023 0.7500 0.5871; neighbours 4 Mg at 2.04–2.23 Å
Volume 68.3 Å³ per formula unit, formation energy -1792 kJ/mol

Mg2BP2O10
Space group C2 (No. 5), 60 atoms in the conventional cell
Cell: a = 9.740 Å, b = 8.359 Å, c = 8.232 Å, β = 95.47 °
Mg ×4 at 0.1680 0.0829 0.8394; neighbours 6 O at 2.03–2.47 Å
Mg ×4 at 0.6689 0.2047 0.8390; neighbours 6 O at 2.03–2.34 Å
B ×4 at 0.2728 0.9744 0.4635; neighbours 4 O at 1.40–1.44 Å
P ×4 at 0.8685 0.8899 0.8274; neighbours 4 O at 1.53 Å
P ×4 at 0.5744 0.8937 0.2614; neighbours 4 O at 1.50–1.53 Å
O ×4 at 0.4714 0.0260 0.2079; neighbours 1 P at 1.53 Å, 1 Mg at 2.04 Å
O ×4 at 0.2986 0.8946 0.8291; neighbours 1 P at 1.50 Å, 2 Mg at 2.03 Å
O ×4 at 0.5239 0.3925 0.8093; neighbours 1 P at 1.53 Å, 2 Mg at 2.11 Å
O ×4 at 0.8248 0.0437 0.9099; neighbours 1 P at 1.53 Å, 2 Mg at 2.07 Å
O ×4 at 0.3271 0.2386 0.9162; neighbours 1 P at 1.53 Å, 2 Mg at 2.03–2.08 Å
O ×4 at 0.2134 0.8727 0.3406; neighbours 1 B at 1.40 Å, 1 P at 1.54 Å
O ×4 at 0.1870 0.0842 0.5420; neighbours 1 B at 1.43 Å, 1 O at 1.56 Å, 1 Mg at 2.47 Å
O ×4 at 0.7005 0.1398 0.5688; neighbours 1 B at 1.44 Å, 1 O at 1.56 Å, 1 Mg at 2.34 Å
O ×4 at 0.4749 0.7569 0.2110; neighbours 1 P at 1.53 Å, 1 Mg at 2.03 Å
O ×4 at 0.3827 0.8915 0.5572; neighbours 1 B at 1.44 Å, 1 P at 1.51 Å
Volume 166.8 Å³ per formula unit, formation energy -3399 kJ/mol

MgPrB5O10
Space group P2_1/c (No. 14), 68 atoms in the conventional cell
Cell: a = 8.688 Å, b = 7.570 Å, c = 12.489 Å, β = 131.26 °
Pr ×4 at 0.5514 0.1875 0.7351; neighbours 10 O at 2.34–2.92 Å
Mg ×4 at 0.9827 0.9112 0.8764; neighbours 6 O at 2.05–2.29 Å
B ×4 at 0.5950 0.8284 0.6101; neighbours 4 O at 1.46–1.48 Å
B ×4 at 0.8538 0.5819 0.7671; neighbours 4 O at 1.46–1.48 Å
B ×4 at 0.0150 0.8128 0.5854; neighbours 3 O at 1.36 Å
B ×4 at 0.7704 0.4671 0.0520; neighbours 4 O at 1.44–1.50 Å
B ×4 at 0.6576 0.5944 0.5060; neighbours 3 O at 1.34–1.38 Å
O ×4 at 0.1777 0.9187 0.6871; neighbours 2 B at 1.37–1.46 Å, 1 Pr at 2.56 Å
O ×4 at 0.8192 0.8717 0.5092; neighbours 2 B at 1.36–1.50 Å, 1 Pr at 2.63 Å
O ×4 at 0.5845 0.3948 0.9134; neighbours 2 B at 1.47–1.49 Å, 2 Pr at 2.58–2.62 Å
O ×4 at 0.7128 0.7199 0.7406; neighbours 2 B at 1.47 Å, 1 Mg at 2.29 Å, 1 Pr at 2.52 Å
O ×4 at 0.0664 0.6503 0.5704; neighbours 1 B at 1.36 Å, 2 Mg at 2.07 Å, 1 Pr at 2.52 Å
O ×4 at 0.5286 0.7784 0.9890; neighbours 2 B at 1.38–1.46 Å, 1 Pr at 2.49 Å
O ×4 at 0.0590 0.6542 0.8740; neighbours 2 B at 1.44 Å, 1 Mg at 2.06 Å
O ×4 at 0.8221 0.5358 0.6383; neighbours 2 B at 1.36–1.48 Å, 1 Mg at 2.05 Å
O ×4 at 0.6204 0.9609 0.8885; neighbours 1 B at 1.34 Å, 2 Pr at 2.34–2.42 Å
O ×4 at 0.7321 0.9770 0.6461; neighbours 2 B at 1.48 Å, 1 Mg at 2.24 Å, 1 Pr at 2.92 Å
Volume 154.4 Å³ per formula unit, formation energy -4981 kJ/mol

RbMg14BO16
Space group P1 (No. 1), 32 atoms in the conventional cell
Cell: a = 4.121 Å, b = 7.699 Å, c = 11.054 Å, α = 89.07 °, β = 89.85 °, γ = 89.68 °
Rb ×1 at 0.9975 0.0772 0.9331; neighbours 10 O at 2.59–3.74 Å
Mg ×1 at 0.9990 0.9773 0.4784; neighbours 6 O at 2.01–2.33 Å
Mg ×1 at 0.9974 0.4953 0.9754; neighbours 5 O at 1.95–2.17 Å
Mg ×1 at 0.4978 0.9987 0.6819; neighbours 5 O at 1.99–2.10 Å
Mg ×1 at 0.4996 0.9858 0.2505; neighbours 5 O at 2.01–2.12 Å
Mg ×1 at 0.4988 0.4702 0.7865; neighbours 5 O at 1.97–2.12 Å
Mg ×1 at 0.5202 0.5080 0.2914; neighbours 5 O at 1.89–2.23 Å
Mg ×1 at 0.4962 0.2775 0.0920; neighbours 5 O at 1.97–2.17 Å
Mg ×1 at 0.4928 0.2453 0.4829; neighbours 6 O at 2.05–2.17 Å
Mg ×1 at 0.4983 0.7646 0.0317; neighbours 5 O at 2.00–2.36 Å
Mg ×1 at 0.5226 0.7224 0.5434; neighbours 5 O at 1.91–2.20 Å
Mg ×1 at 0.9963 0.2638 0.6652; neighbours 5 O at 2.03–2.14 Å
Mg ×1 at 0.9999 0.2413 0.2853; neighbours 6 O at 2.00–2.36 Å
Mg ×1 at 0.0044 0.7263 0.7261; neighbours 5 O at 2.02–2.26 Å
Mg ×1 at 0.0000 0.7536 0.2021; neighbours 5 O at 2.00–2.14 Å
B ×1 at 0.1070 0.5698 0.4426; neighbours 3 O at 1.36–1.39 Å
O ×1 at 0.9947 0.3306 0.1146; neighbours 4 Mg at 1.98–2.12 Å, 1 Rb at 2.82 Å
O ×1 at 0.9890 0.2387 0.4831; neighbours 5 Mg at 2.01–2.19 Å
O ×1 at 0.9983 0.7394 0.0188; neighbours 4 Mg at 1.95–2.08 Å, 1 Rb at 2.75 Å
O ×1 at 0.9960 0.6938 0.5231; neighbours 1 B at 1.39 Å, 4 Mg at 1.97–2.26 Å
O ×1 at 0.4967 0.2567 0.6785; neighbours 5 Mg at 1.99–2.17 Å, 2 Rb at 3.73 Å
O ×1 at 0.4987 0.2536 0.2880; neighbours 6 Mg at 1.96–2.17 Å
O ×1 at 0.5030 0.7303 0.7204; neighbours 5 Mg at 1.96–2.12 Å
O ×1 at 0.4982 0.7269 0.2115; neighbours 5 Mg at 1.89–2.08 Å
O ×1 at 0.4972 0.0245 0.0705; neighbours 3 Mg at 1.97–2.05 Å, 2 Rb at 2.59 Å
O ×1 at 0.4977 0.9673 0.4982; neighbours 5 Mg at 1.94–2.14 Å
O ×1 at 0.4975 0.4750 0.9651; neighbours 5 Mg at 1.97–2.36 Å, 2 Rb at 3.70–3.72 Å
O ×1 at 0.4168 0.5102 0.4668; neighbours 1 B at 1.38 Å, 3 Mg at 1.91–2.07 Å
O ×1 at 0.9982 0.9874 0.6890; neighbours 5 Mg at 2.05–2.33 Å, 1 Rb at 2.80 Å
O ×1 at 0.9996 0.9739 0.2949; neighbours 5 Mg at 2.00–2.12 Å
O ×1 at 0.9988 0.4740 0.7798; neighbours 5 Mg at 2.02–2.17 Å, 1 Rb at 3.47 Å
O ×1 at 0.9917 0.5406 0.3293; neighbours 1 B at 1.36 Å, 4 Mg at 2.01–2.36 Å
Volume 350.7 Å³ per formula unit, formation energy -8770 kJ/mol

RbMg14BO15
Space group Pm (No. 6), 31 atoms in the conventional cell
Cell: a = 4.308 Å, b = 8.763 Å, c = 8.383 Å, β = 90.71 °
Rb ×1 at 0.0041 0.5000 0.0679; neighbours 9 O at 2.26–3.44 Å
Mg ×1 at 0.9953 0.0000 0.9938; neighbours 6 O at 1.96–2.29 Å
Mg ×1 at 0.0005 0.5000 0.5068; neighbours 5 O at 1.95–2.17 Å
Mg ×2 at 0.4993 0.2459 0.9907; neighbours 6 O at 2.08–2.23 Å
Mg ×2 at 0.5001 0.2565 0.5003; neighbours 6 O at 2.04–2.30 Å
Mg ×1 at 0.5052 0.5000 0.2604; neighbours 4 O at 1.99–2.31 Å
Mg ×1 at 0.5057 0.0000 0.2427; neighbours 6 O at 2.13–2.24 Å
Mg ×1 at 0.4985 0.5000 0.7519; neighbours 6 O at 1.95–2.23 Å
Mg ×1 at 0.4784 0.0000 0.7460; neighbours 6 O at 2.04–2.19 Å
Mg ×2 at 0.0016 0.2178 0.2610; neighbours 5 O at 1.93–2.28 Å
Mg ×2 at 0.9975 0.2670 0.7490; neighbours 6 O at 2.04–2.35 Å
B ×1 at 0.9244 0.0000 0.5555; neighbours 2 O at 1.39–1.41 Å
O ×1 at 0.0083 0.0000 0.2314; neighbours 5 Mg at 1.93–2.17 Å
O ×1 at 0.9975 0.5000 0.7389; neighbours 5 Mg at 1.95–2.16 Å, 1 Rb at 2.76 Å
O ×1 at 0.9845 0.0000 0.7209; neighbours 1 B at 1.41 Å, 5 Mg at 2.14–2.35 Å
O ×2 at 0.5002 0.2513 0.2481; neighbours 6 Mg at 2.12–2.20 Å, 2 Rb at 3.39–3.44 Å
O ×2 at 0.4946 0.2455 0.7429; neighbours 6 Mg at 2.04–2.23 Å
O ×1 at 0.5021 0.5000 0.9846; neighbours 4 Mg at 1.95–2.31 Å, 2 Rb at 2.26 Å
O ×1 at 0.4964 0.0000 0.9892; neighbours 6 Mg at 2.04–2.16 Å
O ×1 at 0.4978 0.5000 0.4979; neighbours 6 Mg at 1.99–2.17 Å
O ×1 at 0.6161 0.0000 0.5046; neighbours 1 B at 1.39 Å, 4 Mg at 2.12–2.30 Å
O ×2 at 0.9982 0.2240 0.9895; neighbours 5 Mg at 1.96–2.28 Å, 1 Rb at 2.51 Å
O ×2 at 0.0010 0.2659 0.4967; neighbours 5 Mg at 2.02–2.16 Å
Volume 316.4 Å³ per formula unit, formation energy -7772 kJ/mol

RbMg30BO31
Space group Pmm2 (No. 25), 63 atoms in the conventional cell
Cell: a = 8.229 Å, b = 8.644 Å, c = 8.549 Å
Rb ×1 at 0.5000 0.0000 0.9935; neighbours 14 O at 2.36–3.69 Å
Mg ×1 at 0.5000 0.5000 0.9976; neighbours 6 O at 1.93–2.20 Å
Mg ×1 at 0.0000 0.5000 0.9946; neighbours 6 O at 1.96–2.23 Å
Mg ×1 at 0.5000 0.0000 0.4953; neighbours 6 O at 1.90–2.20 Å
Mg ×1 at 0.0000 0.0000 0.4990; neighbours 5 O at 1.94–2.16 Å
Mg ×1 at 0.5000 0.5000 0.4997; neighbours 6 O at 2.07–2.12 Å
Mg ×1 at 0.0000 0.5000 0.5025; neighbours 6 O at 2.05–2.16 Å
Mg ×4 at 0.7573 0.2624 0.0004; neighbours 6 O at 2.00–2.37 Å
Mg ×4 at 0.7510 0.2513 0.4977; neighbours 6 O at 2.05–2.18 Å
Mg ×2 at 0.7496 0.0000 0.2548; neighbours 5 O at 2.02–2.15 Å
Mg ×2 at 0.7484 0.5000 0.2501; neighbours 6 O at 2.04–2.17 Å
Mg ×2 at 0.7585 0.0000 0.7340; neighbours 6 O at 1.99–2.54 Å
Mg ×2 at 0.7513 0.5000 0.7485; neighbours 6 O at 2.05–2.21 Å
Mg ×2 at 0.5000 0.2551 0.2508; neighbours 6 O at 2.06–2.21 Å
Mg ×2 at 0.0000 0.2644 0.2461; neighbours 5 O at 2.04–2.12 Å
Mg ×2 at 0.5000 0.2527 0.7453; neighbours 6 O at 2.06–2.20 Å
Mg ×2 at 0.0000 0.2408 0.7570; neighbours 6 O at 2.06–2.25 Å
B ×1 at 0.0000 0.0000 0.0801; neighbours 2 O at 1.42 Å
O ×1 at 0.5000 0.0000 0.2719; neighbours 5 Mg at 1.91–2.21 Å, 1 Rb at 2.38 Å
O ×1 at 0.5000 0.5000 0.2552; neighbours 6 Mg at 2.04–2.20 Å
O ×1 at 0.0000 0.5000 0.2549; neighbours 6 Mg at 2.04–2.23 Å
O ×1 at 0.5000 0.0000 0.7173; neighbours 5 Mg at 1.90–2.20 Å, 1 Rb at 2.36 Å
O ×1 at 0.0000 0.0000 0.7263; neighbours 5 Mg at 1.94–2.10 Å
O ×1 at 0.5000 0.5000 0.7436; neighbours 6 Mg at 2.07–2.17 Å
O ×1 at 0.0000 0.5000 0.7449; neighbours 6 Mg at 2.05–2.24 Å
O ×4 at 0.7504 0.2489 0.2477; neighbours 6 Mg at 2.06–2.17 Å, 1 Rb at 3.69 Å
O ×4 at 0.7500 0.2442 0.7523; neighbours 6 Mg at 2.06–2.21 Å, 1 Rb at 3.60 Å
O ×2 at 0.8388 0.0000 0.0203; neighbours 1 B at 1.42 Å, 4 Mg at 2.14–2.54 Å, 1 Rb at 2.80 Å
O ×2 at 0.7512 0.5000 0.9988; neighbours 6 Mg at 2.05–2.15 Å
O ×2 at 0.7561 0.0000 0.4909; neighbours 6 Mg at 2.01–2.17 Å
O ×2 at 0.7511 0.5000 0.5001; neighbours 6 Mg at 2.05–2.15 Å
O ×2 at 0.5000 0.2764 0.0004; neighbours 5 Mg at 1.93–2.19 Å, 1 Rb at 2.39 Å
O ×2 at 0.0000 0.2735 0.0018; neighbours 5 Mg at 1.96–2.11 Å
O ×2 at 0.5000 0.2551 0.4981; neighbours 6 Mg at 2.07–2.20 Å
O ×2 at 0.0000 0.2498 0.4936; neighbours 6 Mg at 2.05–2.25 Å
Volume 608.1 Å³ per formula unit, formation energy -17646 kJ/mol